## Relaxed crystal structures (computed, machine-learned potential, ±0.7 kcal/mol per atom)

ZnCdSe2
Space group R3m (No. 160), 12 atoms in the conventional cell
Cell: a = 4.132 Å, c = 20.399 Å
Zn ×3 at 0.6667 0.3333 0.8327
Cd ×3 at 0.3333 0.6667 0.6683
Se ×3 at 0.3333 0.6667 0.7965
Se ×3 at 0.6667 0.3333 0.9523
Volume 100.5 Å³ per formula unit, formation energy -75 kcal/mol

Zn4CdSe5
Space group R3m (No. 160), 30 atoms in the conventional cell
Cell: a = 4.044 Å, c = 49.848 Å
Zn ×3 at 0.0000 0.0000 0.4026
Zn ×3 at 0.3333 0.6667 0.4675
Zn ×3 at 0.6667 0.3333 0.5324
Zn ×3 at 0.0000 0.0000 0.5972
Cd ×3 at 0.6667 0.3333 0.3344
Se ×3 at 0.6667 0.3333 0.3867
Se ×3 at 0.0000 0.0000 0.4517
Se ×3 at 0.3333 0.6667 0.5166
Se ×3 at 0.6667 0.3333 0.5815
Se ×3 at 0.0000 0.0000 0.6461
Volume 235.4 Å³ per formula unit, formation energy -202 kcal/mol